Crystal structures of KMgNbO3 (computed, machine-learned potential, ±4 kJ/mol)

a) R3, 123.8 Å³ per formula unit, relative energy 28.6 kJ/mol; a = 5.917 Å, c = 12.255 Å
   K (0.333, 0.667, 0.718): 6 O at 2.81–3.15 Å
   Mg (0.333, 0.667, 0.991): 3 O at 1.96 Å
   Nb (0.333, 0.667, 0.236): 3 O at 1.84 Å
   O (0.667, 0.933, 0.263): 1 Nb at 1.84 Å, 1 Mg at 1.96 Å, 2 K at 2.81–3.15 Å
b) Cm, 115.8 Å³ per formula unit, relative energy 53.8 kJ/mol; a = 16.648 Å, b = 3.778 Å, c = 3.778 Å, β = 102.9 °
   K (0.165, 0.000, 0.834): 4 O at 2.92 Å
   Mg (0.951, 0.500, 0.116): 4 O at 2.07 Å
   Nb (0.847, 0.000, 0.514): 5 O at 1.79–2.07 Å
   O (0.737, 0.000, 0.406): 1 Nb at 1.79 Å, 4 K at 2.92 Å
   O (0.899, 0.500, 0.565): 2 Mg at 2.07 Å, 2 Nb at 2.07 Å
   O (0.899, 0.000, 0.065): 2 Mg at 2.07 Å, 2 Nb at 2.07 Å
c) I4mm, 82.5 Å³ per formula unit, relative energy 61.0 kJ/mol; a = 3.875 Å, c = 10.983 Å
   K (0.500, 0.500, 0.344): 8 O at 2.77–2.91 Å
   Mg (0.000, 0.000, 0.501): 5 O at 1.99–2.13 Å
   Nb (0.000, 0.000, 0.137): 5 O at 1.86–2.20 Å
   O (0.000, 0.500, 0.542): 2 Mg at 1.99 Å, 2 Nb at 2.20 Å, 2 K at 2.91 Å
   O (0.000, 0.000, 0.306): 1 Nb at 1.86 Å, 1 Mg at 2.13 Å, 4 K at 2.77 Å
d) Amm2, 104.6 Å³ per formula unit, relative energy 122.8 kJ/mol; a = 3.597 Å, b = 4.057 Å, c = 14.338 Å
   K (0.000, 0.000, 0.355): 6 O at 2.63–3.36 Å
   Mg (0.500, 0.500, 0.180): 3 O at 2.06–2.13 Å
   Nb (0.500, 0.000, 0.026): 5 O at 1.89–2.03 Å
   O (0.500, 0.000, 0.157): 1 Nb at 1.89 Å, 2 Mg at 2.06 Å, 2 K at 3.36 Å
   O (0.500, 0.500, 0.031): 2 Nb at 2.03 Å, 1 Mg at 2.13 Å, 2 K at 3.10 Å
   O (0.000, 0.500, 0.472): 2 Nb at 1.95 Å, 2 K at 2.63 Å
e) Imm2, 75.1 Å³ per formula unit, relative energy 0.0 kJ/mol; a = 3.167 Å, b = 4.185 Å, c = 11.335 Å
   K (0.000, 0.000, 0.151): 8 O at 2.60–2.91 Å
   Mg (0.000, 0.000, 0.824): 5 O at 2.03–2.10 Å
   Nb (0.500, 0.500, 0.975): 5 O at 1.88–2.26 Å
   O (0.500, 0.500, 0.141): 1 Nb at 1.88 Å, 1 Mg at 2.07 Å, 4 K at 2.63 Å
   O (0.000, 0.500, 0.833): 2 Mg at 2.10 Å, 2 Nb at 2.26 Å, 2 K at 2.60 Å
   O (0.500, 0.000, 0.936): 2 Mg at 2.03 Å, 2 Nb at 2.14 Å, 2 K at 2.91 Å
f) R3m, 77.4 Å³ per formula unit, relative energy 234.1 kJ/mol; a = 5.590 Å, c = 8.584 Å
   K (0.333, 0.667, 0.055): 9 O at 2.52–2.95 Å
   Mg (0.333, 0.667, 0.368): 3 O at 1.94 Å
   Nb (0.333, 0.667, 0.676): 6 O at 2.11–2.20 Å
   O (0.831, 0.661, 0.165): 1 Mg at 1.94 Å, 2 Nb at 2.11–2.20 Å, 3 K at 2.52–2.95 Å


Crystal structures of KMgNi2H3Se2O10 (±7 meV/atom)

a) P1, 211.8 Å³ per formula unit, relative energy 11 meV/atom; a = 5.751 Å, b = 5.852 Å, c = 7.600 Å, α = 105.3 °, β = 96.0 °, γ = 117.2 °
   K: 11 O at 2.57–3.54 Å
   Mg: 6 O at 1.99–2.15 Å
   Ni: 5 to 6 O at 1.89–2.17 Å
   H: 1 O at 0.97–1.00 Å
   Se: 3 to 4 O at 1.63–1.74 Å
   O: 0 to 1 Se at 1.63–1.74 Å, 0 to 1 Mg at 1.99–2.15 Å, 0 to 2 K at 2.57–3.54 Å, 0 to 2 Ni at 1.89–2.17 Å, 0 to 2 H at 0.97–1.00 Å
b) P1, 259.1 Å³ per formula unit, relative energy 12 meV/atom; a = 5.129 Å, b = 7.077 Å, c = 7.755 Å, α = 103.7 °, β = 105.5 °, γ = 96.1 °
   K: 8 O at 2.70–3.46 Å
   Mg: 4 O at 1.91–1.97 Å
   Ni: 4 to 5 O at 1.82–2.17 Å
   H: 1 O at 0.98–0.99 Å
   Se: 3 to 4 O at 1.63–1.72 Å
   O: 0 to 1 Se at 1.63–1.72 Å, 0 to 2 K at 2.70–3.46 Å, 0 to 1 Mg at 1.91–1.97 Å, 0 to 2 Ni at 1.82–2.17 Å, 0 to 2 H at 0.98–0.99 Å
c) P1, 213.2 Å³ per formula unit, relative energy 146 meV/atom; a = 5.820 Å, b = 5.848 Å, c = 7.502 Å, α = 68.3 °, β = 69.1 °, γ = 68.3 °
   K: 10 O at 2.54–3.33 Å
   Mg: 4 O at 1.95–1.98 Å
   Ni: 6 O at 1.97–2.26 Å
   H: 1 O at 0.96–1.00 Å
   Se: 4 O at 1.68–1.80 Å, 1 Se at 2.72 Å
   O: 0 to 1 Se at 1.68–1.80 Å, 0 to 1 Mg at 1.95–1.98 Å, 0 to 2 K at 2.54–3.33 Å, 0 to 2 Ni at 1.97–2.26 Å, 0 to 2 H at 0.96–1.00 Å
d) P1, 250.9 Å³ per formula unit, relative energy 51 meV/atom; a = 5.679 Å, b = 5.696 Å, c = 9.310 Å, α = 74.8 °, β = 75.1 °, γ = 60.9 °
   K: 7 O at 2.61–3.03 Å
   Mg: 5 O at 1.93–2.20 Å
   Ni: 5 O at 1.90–2.18 Å
   H: 1 O at 0.96–1.01 Å
   Se: 3 to 4 O at 1.61–1.75 Å
   O: 0 to 1 H at 0.96–1.01 Å, 0 to 1 Se at 1.61–1.75 Å, 0 to 2 K at 2.61–3.03 Å, 0 to 1 Mg at 1.93–2.20 Å, 0 to 2 Ni at 1.90–2.18 Å
e) P1, 216.6 Å³ per formula unit, relative energy 0 meV/atom; a = 5.827 Å, b = 5.828 Å, c = 7.675 Å, α = 104.6 °, β = 101.3 °, γ = 114.2 °
   K: 7 O at 2.56–3.36 Å, 1 Se at 3.02 Å
   Mg: 5 O at 1.95–2.10 Å
   Ni: 6 O at 1.93–2.28 Å
   H: 1 O at 0.97–1.00 Å
   Se: 3 to 4 O at 1.64–1.68 Å, 0 to 1 K at 3.02 Å
   O: 0 to 1 Se at 1.64–1.68 Å, 0 to 1 Mg at 1.95–2.10 Å, 0 to 2 K at 2.56–3.36 Å, 0 to 2 Ni at 1.93–2.28 Å, 0 to 2 H at 0.97–1.00 Å


Crystal structures of KMgScMo2O8

A) P1, 194.0 Å³ per formula unit, energy above the lowest 0 meV/atom
   K: 10 O at 2.52–3.46 Å
   Mg: 5 O at 2.04–2.09 Å
   Sc: 6 O at 2.04–2.20 Å
   Mo: 4 O at 1.71–1.90 Å
   O: 1 Mo at 1.71–1.90 Å, 0 to 1 Sc at 2.04–2.20 Å, 0 to 3 K at 2.52–3.46 Å, 0 to 1 Mg at 2.04–2.09 Å
B) P1, 239.7 Å³ per formula unit, energy above the lowest 57 meV/atom
   K: 6 O at 2.41–3.19 Å
   Mg: 4 O at 1.91–2.03 Å
   Sc: 6 O at 1.96–2.24 Å
   Mo: 4 O at 1.75–1.94 Å
   O: 1 Mo at 1.75–1.94 Å, 0 to 1 Mg at 1.91–2.03 Å, 0 to 1 Sc at 1.96–2.24 Å, 0 to 2 K at 2.41–3.19 Å